## L4B6O15 in C2/c (No. 15): L = Dy, Ho, Er, Tm and Lu (computed, ±0.7 kcal/mol per atom)

compound,a (Å),b (Å),c (Å),β (°),energy of formation (kcal/mol)
Dy4B6O15,11.645,4.355,18.832,96.8,-1901
Ho4B6O15,11.609,4.348,18.740,96.7,-1906
Er4B6O15,11.579,4.340,18.672,96.7,-1909
Tm4B6O15,11.540,4.334,18.603,96.7,-1905
Lu4B6O15,11.492,4.322,18.441,96.5,-1900